## TiNi2Sn polymorphs (computed, ±7 meV/atom)

A) P4/mmm, 58.2 Å³ per formula unit, energy above the lowest 158 meV/atom; a = 3.165 Å, c = 5.805 Å
   Ti (0.500, 0.500, 0.500): 8 Ni at 2.58 Å, 2 Sn at 2.90 Å, 4 Ti at 3.17 Å
   Ni (0.000, 0.000, 0.281): 1 Ni at 2.55 Å, 4 Ti at 2.58 Å, 4 Sn at 2.77 Å
   Sn (0.500, 0.500, 0.000): 8 Ni at 2.77 Å, 2 Ti at 2.90 Å, 4 Sn at 3.17 Å
B) Fm-3m, 55.9 Å³ per formula unit, energy above the lowest 0 meV/atom; a = 6.069 Å
   Ti (0.500, 0.500, 0.500): 8 Ni at 2.63 Å, 6 Sn at 3.03 Å
   Ni (0.750, 0.250, 0.250): 4 Sn at 2.63 Å, 4 Ti at 2.63 Å, 6 Ni at 3.03 Å
   Sn (0.500, 0.500, 0.000): 8 Ni at 2.63 Å, 6 Ti at 3.03 Å

## TiO2 polymorphs

1) C2/m, 35.3 Å³ per formula unit, relative energy 7 meV/atom; a = 12.157 Å, b = 3.732 Å, c = 6.515 Å, β = 107.0 °
   Ti (0.804, 0.000, 0.717): 6 O at 1.75–2.30 Å
   Ti (0.600, 0.500, 0.706): 6 O at 1.85–2.11 Å
   O (0.558, 0.500, 0.371): 3 Ti at 1.85–2.09 Å
   O (0.638, 0.000, 0.706): 3 Ti at 1.92–2.00 Å
   O (0.633, 0.500, 0.005): 2 Ti at 1.75–1.87 Å
   O (0.737, 0.000, 0.348): 4 Ti at 1.95–2.30 Å

2) Pbcn, 30.3 Å³ per formula unit, relative energy 0 meV/atom; a = 4.520 Å, b = 5.489 Å, c = 4.880 Å
   Ti (0.500, 0.175, 0.750): 6 O at 1.86–2.08 Å
   O (0.729, 0.117, 0.081): 3 Ti at 1.86–2.08 Å

3) P2_12_12, 37.8 Å³ per formula unit, relative energy 186 meV/atom; a = 5.925 Å, b = 9.935 Å, c = 5.134 Å
   Ti (0.506, 0.237, 0.994): 6 O at 1.85–2.07 Å, 1 Ti at 2.89 Å
   Ti (0.243, 0.233, 0.494): 6 O at 1.85–2.08 Å, 1 Ti at 2.89 Å
   O (0.502, 0.152, 0.334): 3 Ti at 1.91–2.03 Å
   O (0.498, 0.346, 0.669): 3 Ti at 1.85–2.08 Å
   O (0.249, 0.345, 0.169): 3 Ti at 1.85–2.07 Å
   O (0.248, 0.152, 0.835): 3 Ti at 1.93–2.01 Å

## TiOF polymorphs (±1.9 kJ/mol)

A) Pmmn, 33.9 Å³ per formula unit, energy above the lowest 5.8 kJ/mol
   Ti: 4 O at 1.96–2.15 Å, 2 F at 2.02 Å
   O: 4 Ti at 1.96–2.15 Å
   F: 2 Ti at 2.02 Å
B) P2_1/c, 31.5 Å³ per formula unit, energy above the lowest 0.0 kJ/mol
   Ti: 4 O at 2.00–2.09 Å, 3 F at 2.12 Å
   O: 4 Ti at 2.00–2.09 Å
   F: 3 Ti at 2.12 Å
C) P2_1/c, 33.6 Å³ per formula unit, energy above the lowest 5.5 kJ/mol
   Ti: 3 O at 1.85–1.98 Å, 3 F at 2.09–2.17 Å, 1 Ti at 2.61 Å
   O: 3 Ti at 1.85–1.98 Å
   F: 3 Ti at 2.09–2.17 Å
D) P4/mmm, 32.0 Å³ per formula unit, energy above the lowest 2.2 kJ/mol
   Ti: 2 F at 1.96 Å, 4 O at 2.02 Å, 4 Ti at 2.86 Å
   O: 4 Ti at 2.02 Å
   F: 2 Ti at 1.96 Å

## TiOF2 polymorphs (±7 meV/atom)

A) Ama2, 57.3 Å³ per formula unit, relative energy 9 meV/atom; a = 7.717 Å, b = 5.449 Å, c = 5.447 Å
   Ti (0.750, 0.535, 0.474): 2 O at 1.65–2.20 Å, 4 F at 1.94 Å
   O (0.750, 0.749, 0.259): 2 Ti at 1.65–2.20 Å
   F (0.250, 0.751, 0.259): 2 Ti at 1.94 Å
   F (0.000, 0.000, 0.007): 2 Ti at 1.95 Å
B) P2_1, 48.8 Å³ per formula unit, relative energy 0 meV/atom; a = 4.903 Å, b = 9.043 Å, c = 5.015 Å, β = 118.7 °
   Ti (0.432, 0.445, 0.797): 2 O at 1.72–1.87 Å, 4 F at 1.88–2.08 Å
   Ti (0.886, 0.189, 0.820): 2 O at 1.72–1.88 Å, 4 F at 1.92–2.13 Å
   O (0.807, 0.057, 0.500): 2 Ti at 1.72–1.88 Å
   O (0.152, 0.306, 0.801): 2 Ti at 1.72–1.87 Å
   F (0.189, 0.064, 0.130): 2 Ti at 1.92–2.02 Å
   F (0.433, 0.551, 0.120): 2 Ti at 1.88–2.13 Å
   F (0.203, 0.809, 0.910): 2 Ti at 1.94–2.08 Å
   F (0.526, 0.309, 0.545): 2 Ti at 1.97 Å
C) P4mm, 57.3 Å³ per formula unit, relative energy 9 meV/atom; a = 3.861 Å, c = 3.843 Å
   Ti (0.000, 0.000, 0.052): 2 O at 1.65–2.19 Å, 4 F at 1.95 Å
   O (0.000, 0.000, 0.482): 2 Ti at 1.65–2.19 Å
   F (0.500, 0.000, 0.983): 2 Ti at 1.95 Å

## TiPN3 polymorphs (±3 kJ/mol)

A) Amm2, 63.2 Å³ per formula unit, relative energy 43.5 kJ/mol; a = 2.819 Å, b = 5.309 Å, c = 8.448 Å
   Ti (0.500, 0.500, 0.922): 5 N at 1.96–2.00 Å, 2 Ti at 2.82 Å
   P (0.000, 0.500, 0.574): 4 N at 1.60–1.70 Å
   N (0.000, 0.745, 0.973): 1 P at 1.60 Å, 2 Ti at 1.96 Å
   N (0.500, 0.500, 0.686): 2 P at 1.70 Å, 1 Ti at 2.00 Å

B) C2/c, 48.6 Å³ per formula unit, relative energy 0.0 kJ/mol; a = 9.303 Å, b = 8.622 Å, c = 4.947 Å, β = 101.5 °
   Ti (0.500, 0.217, 0.250): 6 N at 2.00–2.13 Å
   Ti (0.500, 0.397, 0.750): 6 N at 1.95–2.17 Å
   P (0.300, 0.913, 0.205): 4 N at 1.61–1.67 Å
   N (0.355, 0.935, 0.906): 2 P at 1.66 Å, 1 Ti at 2.13 Å
   N (0.120, 0.906, 0.138): 1 P at 1.64 Å, 3 Ti at 2.02–2.17 Å
   N (0.380, 0.235, 0.869): 1 P at 1.61 Å, 2 Ti at 1.95–2.00 Å

## TiPO4 polymorphs (±4 kJ/mol)

a) R-3c, 72.1 Å³ per formula unit, energy above the lowest 30.8 kJ/mol; a = 8.698 Å, c = 19.819 Å
   Ti (0.667, 0.333, 0.333): 6 O at 2.09 Å, 2 Ti at 2.80 Å
   Ti (0.667, 0.333, 0.475): 6 O at 1.95–2.07 Å, 1 Ti at 2.80 Å
   P (0.628, 0.961, 0.917): 4 O at 1.50–1.56 Å
   O (0.680, 0.142, 0.646): 1 P at 1.50 Å, 1 Ti at 1.95 Å
   O (0.162, 0.484, 0.738): 1 P at 1.56 Å, 2 Ti at 2.07–2.09 Å

b) Pnma, 70.0 Å³ per formula unit, energy above the lowest 23.3 kJ/mol; a = 9.767 Å, b = 5.831 Å, c = 4.920 Å
   Ti (0.234, 0.250, 0.551): 6 O at 1.92–2.15 Å
   P (0.410, 0.250, 0.120): 4 O at 1.51–1.56 Å
   O (0.624, 0.750, 0.180): 1 P at 1.52 Å, 1 Ti at 1.92 Å
   O (0.159, 0.956, 0.768): 1 P at 1.56 Å, 2 Ti at 2.11–2.15 Å
   O (0.564, 0.250, 0.158): 1 P at 1.51 Å, 1 Ti at 1.95 Å

c) Cmcm, 66.4 Å³ per formula unit, energy above the lowest 0.0 kJ/mol; a = 5.266 Å, b = 7.867 Å, c = 6.407 Å
   Ti (0.500, 0.000, 0.500): 6 O at 1.94–2.12 Å
   P (0.000, 0.850, 0.250): 4 O at 1.51–1.55 Å
   O (0.000, 0.257, 0.554): 1 P at 1.51 Å, 1 Ti at 1.94 Å
   O (0.242, 0.037, 0.750): 1 P at 1.55 Å, 2 Ti at 2.12 Å